# Reaction energies between solids at 0 K (computed, from a machine-learned potential)

2 Ag3N + 3 CdTe = 3 Ag2Te + Cd3N2   -200 ± 50 kJ/mol
KCl + CsF = KF + CsCl   -20 ± 3 kJ/mol

---

2 K3N + 3 CdF2 = 6 KF + Cd3N2   -343 ± 13 kcal/mol
Al2S3 + Sc2Se3 = Al2Se3 + Sc2S3   3 ± 7 kcal/mol
2 NdF3 + Lu2S3 = Nd2S3 + 2 LuF3   -2 ± 7 kcal/mol
2 Na3N + 3 ZnSe = 3 Na2Se + Zn3N2   -179 ± 11 kcal/mol

---

2 ZnCl2 + HfI4 -> 2 ZnI2 + HfCl4
Formation energies (kcal/mol): ZnCl2 -100.4; HfI4 -118.6; ZnI2 -51.9; HfCl4 -239.8.
ΔE = 2×(-51.9) + 1×(-239.8) − 2×(-100.4) − 1×(-118.6) ≈ -24 ± 1.8 kcal/mol

2 Li3N + 3 BeF2 -> 6 LiF + Be3N2
Formation energies (kcal/mol): Li3N -40.1; BeF2 -247.4; LiF -148.1; Be3N2 -143.6.
ΔE = 6×(-148.1) + 1×(-143.6) − 2×(-40.1) − 3×(-247.4) ≈ -210 ± 13 kcal/mol

3 SrO + 2 NdI3 -> 3 SrI2 + Nd2O3
Formation energies (kcal/mol): SrO -142; NdI3 -142; SrI2 -136; Nd2O3 -432.
ΔE = 3×(-136) + 1×(-432) − 3×(-142) − 2×(-142) = -130 ± 5 kcal/mol

6 NaBr + Lu2Se3 -> 3 Na2Se + 2 LuBr3
Formation energies (kcal/mol): NaBr -84.87; Lu2Se3 -244.39; Na2Se -87.74; LuBr3 -183.61.
ΔE = 3×(-87.74) + 2×(-183.61) − 6×(-84.87) − 1×(-244.39) ≈ 123 ± 12 kcal/mol

Cs2Te + SrBr2 -> 2 CsBr + SrTe
Formation energies (kcal/mol): Cs2Te -85; SrBr2 -170; CsBr -96; SrTe -93.
ΔE = 2×(-96) + 1×(-93) − 1×(-85) − 1×(-170) = -30 ± 4 kcal/mol

2 AgI + MgCl2 -> 2 AgCl + MgI2
Formation energies (kcal/mol): AgI -14.9; MgCl2 -153.8; AgCl -30.5; MgI2 -87.8.
ΔE = 2×(-30.5) + 1×(-87.8) − 2×(-14.9) − 1×(-153.8) ≈ 35 ± 1.2 kcal/mol

4 LaI3 + 3 ZrF4 -> 4 LaF3 + 3 ZrI4
Formation energies (kcal/mol): LaI3 -160.9; ZrF4 -458.6; LaF3 -412.2; ZrI4 -119.1.
ΔE = 4×(-412.2) + 3×(-119.1) − 4×(-160.9) − 3×(-458.6) ≈ 13 ± 5 kcal/mol

3 Rb2S + 2 AlBr3 -> 6 RbBr + Al2S3
Formation energies (kcal/mol): Rb2S -83.850; AlBr3 -118.863; RbBr -92.871; Al2S3 -152.535.
ΔE = 6×(-92.871) + 1×(-152.535) − 3×(-83.850) − 2×(-118.863) ≈ -220 ± 9 kcal/mol

BeF2 + CaCl2 -> BeCl2 + CaF2
Formation energies (kcal/mol): BeF2 -247.39; CaCl2 -191.41; BeCl2 -119.70; CaF2 -294.61.
ΔE = 1×(-119.70) + 1×(-294.61) − 1×(-247.39) − 1×(-191.41) ≈ 24 ± 1 kcal/mol

SrF2 + ZnO -> SrO + ZnF2
Formation energies (kcal/mol): SrF2 -294.4; ZnO -84.2; SrO -141.8; ZnF2 -184.6.
ΔE = 1×(-141.8) + 1×(-184.6) − 1×(-294.4) − 1×(-84.2) ≈ 52 ± 1.9 kcal/mol

---

2 Ga2Te3 + 3 ZrS2 -> 2 Ga2S3 + 3 ZrTe2
Formation energies (eV): Ga2Te3 -2.044; ZrS2 -5.228; Ga2S3 -4.337; ZrTe2 -3.079.
ΔE = 2×(-4.337) + 3×(-3.079) − 2×(-2.044) − 3×(-5.228) ≈ 1.86 ± 0.6 eV

6 AgF + Ga2S3 -> 3 Ag2S + 2 GaF3
Formation energies (eV): AgF -2.115; Ga2S3 -4.337; Ag2S -0.309; GaF3 -11.765.
ΔE = 3×(-0.309) + 2×(-11.765) − 6×(-2.115) − 1×(-4.337) ≈ -7.43 ± 0.4 eV